Relaxed crystal structures (calculated, ±3 kJ/mol per atom)

### Li3CrVP2O8F2
Space group P1 (No. 1), 17 atoms in the conventional cell
Cell: a = 5.184 Å, b = 5.270 Å, c = 7.373 Å, α = 106.86 °, β = 109.24 °, γ = 96.82 °
Li ×1 at 0.7381 0.4074 0.8585; neighbours 1 F at 1.83 Å, 4 O at 1.95–2.25 Å
Li ×1 at 0.4985 0.0088 0.5026; neighbours 2 F at 1.95 Å, 4 O at 2.01–2.32 Å
Li ×1 at 0.2642 0.5981 0.1455; neighbours 1 F at 1.83 Å, 4 O at 1.96–2.26 Å
V ×1 at 0.9997 0.0015 0.0004; neighbours 4 O at 1.96–2.03 Å, 2 F at 1.98 Å
Cr ×1 at 0.9985 0.0009 0.5006; neighbours 4 O at 2.01–2.05 Å, 2 F at 2.24 Å
P ×1 at 0.6663 0.3622 0.2416; neighbours 4 O at 1.51–1.56 Å
P ×1 at 0.3327 0.6403 0.7592; neighbours 4 O at 1.51–1.56 Å
O ×1 at 0.8736 0.3350 0.1288; neighbours 1 P at 1.56 Å, 1 V at 2.03 Å, 2 Li at 2.05–2.26 Å
O ×1 at 0.7267 0.2168 0.3951; neighbours 1 P at 1.51 Å, 1 Li at 2.01 Å, 1 Cr at 2.01 Å
O ×1 at 0.6716 0.6631 0.3399; neighbours 1 P at 1.53 Å, 1 Cr at 2.04 Å, 2 Li at 2.04–2.32 Å
O ×1 at 0.3633 0.2451 0.0761; neighbours 1 P at 1.55 Å, 1 V at 1.96 Å, 1 Li at 1.96 Å
O ×1 at 0.6360 0.7574 0.9244; neighbours 1 P at 1.55 Å, 1 Li at 1.95 Å, 1 V at 1.96 Å
O ×1 at 0.3272 0.3391 0.6605; neighbours 1 P at 1.53 Å, 1 Cr at 2.05 Å, 2 Li at 2.06–2.25 Å
O ×1 at 0.2717 0.7860 0.6058; neighbours 1 P at 1.51 Å, 1 Cr at 2.01 Å, 1 Li at 2.03 Å
O ×1 at 0.1261 0.6676 0.8726; neighbours 1 P at 1.56 Å, 1 V at 2.03 Å, 2 Li at 2.06–2.25 Å
F ×1 at 0.8309 0.0898 0.7503; neighbours 2 Li at 1.83–1.95 Å, 1 V at 1.98 Å, 1 Cr at 2.24 Å
F ×1 at 0.1676 0.9145 0.2512; neighbours 2 Li at 1.83–1.95 Å, 1 V at 1.98 Å, 1 Cr at 2.24 Å
Volume 176.8 Å³ per formula unit, formation energy -4369 kJ/mol

---

### LiCrVP2O8F2
Space group P1 (No. 1), 15 atoms in the conventional cell
Cell: a = 5.046 Å, b = 5.228 Å, c = 7.167 Å, α = 109.90 °, β = 106.24 °, γ = 97.32 °
Li ×1 at 0.9334 0.5693 0.1823; neighbours 1 F at 1.90 Å, 4 O at 2.01–2.13 Å
V ×1 at 0.0001 0.9970 0.9940; neighbours 4 O at 1.75–1.97 Å, 2 F at 1.89–1.95 Å
Cr ×1 at 0.5044 0.5007 0.5025; neighbours 2 F at 1.91–1.96 Å, 4 O at 1.93–1.97 Å
P ×1 at 0.4344 0.1240 0.7548; neighbours 4 O at 1.50–1.59 Å
P ×1 at 0.5628 0.8810 0.2432; neighbours 4 O at 1.51–1.56 Å
O ×1 at 0.2602 0.1260 0.9090; neighbours 1 P at 1.59 Å, 1 V at 1.75 Å
O ×1 at 0.3520 0.8282 0.5909; neighbours 1 P at 1.51 Å, 1 Cr at 1.95 Å
O ×1 at 0.3527 0.3376 0.6681; neighbours 1 P at 1.50 Å, 1 Cr at 1.94 Å
O ×1 at 0.2387 0.7909 0.1247; neighbours 1 P at 1.54 Å, 1 V at 1.97 Å, 1 Li at 2.03 Å
O ×1 at 0.7475 0.2166 0.9022; neighbours 1 P at 1.54 Å, 1 V at 1.95 Å, 1 Li at 2.07 Å
O ×1 at 0.6548 0.6665 0.3326; neighbours 1 P at 1.53 Å, 1 Cr at 1.97 Å, 1 Li at 2.01 Å
O ×1 at 0.6562 0.1796 0.4033; neighbours 1 P at 1.51 Å, 1 Cr at 1.93 Å
O ×1 at 0.7230 0.8527 0.0827; neighbours 1 P at 1.56 Å, 1 V at 1.87 Å, 1 Li at 2.13 Å
F ×1 at 0.1447 0.3243 0.2625; neighbours 1 Li at 1.90 Å, 1 V at 1.95 Å, 1 Cr at 1.96 Å
F ×1 at 0.8531 0.6792 0.7361; neighbours 1 V at 1.89 Å, 1 Cr at 1.91 Å
Volume 165.4 Å³ per formula unit, formation energy -3791 kJ/mol

---

### Li2CrVP2O8F2
Space group P-1 (No. 2), 48 atoms in the conventional cell
Cell: a = 5.105 Å, b = 7.170 Å, c = 14.659 Å, α = 93.78 °, β = 92.25 °, γ = 108.57 °
Li ×2 at 0.7705 0.8471 0.0386; neighbours 1 F at 1.89 Å, 4 O at 2.03–2.20 Å
Li ×2 at 0.5623 0.4820 0.2933; neighbours 1 F at 1.88 Å, 4 O at 2.02–2.18 Å
Li ×2 at 0.1016 0.1752 0.3731; neighbours 1 F at 1.89 Å, 4 O at 2.01–2.21 Å
V ×2 at 0.8334 0.3335 0.8335; neighbours 4 O at 1.95–1.97 Å, 2 F at 2.00 Å
V ×1 at 0.5000 0.5000 0.5000; neighbours 4 O at 1.93–2.00 Å, 2 F at 1.99 Å
Cr ×2 at 0.8348 0.8343 0.8331; neighbours 2 F at 1.92 Å, 4 O at 1.93–1.98 Å
Cr ×1 at 0.5000 0.0000 0.5000; neighbours 2 F at 1.93 Å, 4 O at 1.94–1.96 Å
P ×2 at 0.7238 0.2829 0.0481; neighbours 4 O at 1.52–1.55 Å
P ×2 at 0.6073 0.0490 0.2863; neighbours 4 O at 1.52–1.55 Å
P ×2 at 0.0589 0.6176 0.3805; neighbours 4 O at 1.51–1.55 Å
O ×2 at 0.8226 0.1780 0.5709; neighbours 1 P at 1.51 Å, 1 Cr at 1.94 Å
O ×2 at 0.6962 0.0448 0.3871; neighbours 1 P at 1.53 Å, 1 Cr at 1.96 Å, 1 Li at 2.01 Å
O ×2 at 0.6077 0.8395 0.7209; neighbours 1 P at 1.55 Å, 1 Cr at 1.98 Å, 2 Li at 2.09–2.18 Å
O ×2 at 0.4906 0.8427 0.2382; neighbours 1 P at 1.52 Å, 1 V at 1.95 Å
O ×2 at 0.6375 0.2912 0.9474; neighbours 1 P at 1.54 Å, 1 V at 1.97 Å, 1 Li at 2.03 Å
O ×2 at 0.7887 0.4958 0.4200; neighbours 1 P at 1.54 Å, 1 V at 1.93 Å, 1 Li at 2.13 Å
O ×2 at 0.7327 0.4991 0.6126; neighbours 1 P at 1.55 Å, 1 V at 2.00 Å, 2 Li at 2.11–2.21 Å
O ×2 at 0.4551 0.1600 0.0870; neighbours 1 P at 1.53 Å, 1 Cr at 1.93 Å, 1 Li at 2.12 Å
O ×2 at 0.1247 0.8292 0.7536; neighbours 1 P at 1.53 Å, 1 Cr at 1.93 Å, 1 Li at 2.14 Å
O ×2 at 0.1600 0.5112 0.9035; neighbours 1 P at 1.52 Å, 1 V at 1.95 Å
O ×2 at 0.9390 0.1715 0.0545; neighbours 1 P at 1.55 Å, 1 Cr at 1.98 Å, 2 Li at 2.08–2.20 Å
O ×2 at 0.0313 0.3758 0.7199; neighbours 1 P at 1.53 Å, 1 V at 1.97 Å, 1 Li at 2.02 Å
F ×2 at 0.6812 0.5523 0.8111; neighbours 1 Li at 1.88 Å, 1 Cr at 1.92 Å, 1 V at 2.00 Å
F ×2 at 0.6533 0.7921 0.5222; neighbours 1 Li at 1.89 Å, 1 Cr at 1.93 Å, 1 V at 1.99 Å
F ×2 at 0.0122 0.8839 0.1442; neighbours 1 Li at 1.89 Å, 1 Cr at 1.92 Å, 1 V at 2.00 Å
Volume 168.8 Å³ per formula unit, formation energy -4206 kJ/mol

---

### Li2CrVP2O8F2
Space group P1 (No. 1), 48 atoms in the conventional cell
Cell: a = 5.261 Å, b = 7.230 Å, c = 14.229 Å, α = 94.12 °, β = 92.55 °, γ = 109.76 °
Li ×1 at 0.6005 0.2213 0.0245; neighbours 1 F at 1.89 Å, 4 O at 2.02–2.19 Å
Li ×1 at 0.7288 0.1111 0.3105; neighbours 1 F at 1.91 Å, 4 O at 2.02–2.22 Å
Li ×1 at 0.9302 0.5482 0.3612; neighbours 1 F at 1.89 Å, 4 O at 2.01–2.18 Å
Li ×1 at 0.0682 0.4465 0.6406; neighbours 1 F at 1.89 Å, 4 O at 2.01–2.19 Å
Li ×1 at 0.2680 0.8895 0.6905; neighbours 1 F at 1.89 Å, 4 O at 2.00–2.20 Å
Li ×1 at 0.4040 0.7831 0.9728; neighbours 1 F at 1.87 Å, 4 O at 2.00–2.17 Å
V ×1 at 0.9999 0.9996 0.9993; neighbours 4 O at 1.93–2.00 Å, 2 F at 1.97–1.99 Å
V ×1 at 0.6649 0.6657 0.1673; neighbours 4 O at 1.95–1.97 Å, 2 F at 1.98–2.00 Å
V ×1 at 0.6669 0.6671 0.6662; neighbours 4 O at 1.93–2.00 Å, 2 F at 1.98 Å
Cr ×1 at 0.3330 0.3332 0.3344; neighbours 2 F at 1.92–1.94 Å, 4 O at 1.92–1.98 Å
Cr ×1 at 0.0006 0.9999 0.4997; neighbours 2 F at 1.92–1.94 Å, 4 O at 1.94–1.96 Å
Cr ×1 at 0.3345 0.3344 0.8330; neighbours 2 F at 1.93 Å, 4 O at 1.95 Å
P ×1 at 0.0244 0.3813 0.1485; neighbours 4 O at 1.52–1.55 Å
P ×1 at 0.3082 0.9514 0.1867; neighbours 4 O at 1.52–1.55 Å
P ×1 at 0.6396 0.2794 0.5199; neighbours 4 O at 1.51–1.55 Å
P ×1 at 0.3586 0.7188 0.4795; neighbours 4 O at 1.52–1.56 Å
P ×1 at 0.6926 0.0543 0.8130; neighbours 4 O at 1.51–1.55 Å
P ×1 at 0.9767 0.6148 0.8524; neighbours 4 O at 1.51–1.55 Å
O ×1 at 0.9337 0.1720 0.0982; neighbours 1 P at 1.53 Å, 1 V at 1.93 Å, 1 Li at 2.15 Å
O ×1 at 0.2967 0.5095 0.1191; neighbours 1 P at 1.52 Å, 1 V at 1.95 Å
O ×1 at 0.7983 0.4572 0.1166; neighbours 1 P at 1.53 Å, 1 V at 1.97 Å, 1 Li at 2.02 Å
O ×1 at 0.3028 0.9657 0.0783; neighbours 1 P at 1.55 Å, 1 V at 2.00 Å, 2 Li at 2.13–2.19 Å
O ×1 at 0.3994 0.1604 0.2365; neighbours 1 P at 1.53 Å, 1 Cr at 1.93 Å, 1 Li at 2.13 Å
O ×1 at 0.0329 0.3688 0.2569; neighbours 1 P at 1.55 Å, 1 Cr at 1.98 Å, 2 Li at 2.11–2.22 Å
O ×1 at 0.0344 0.8228 0.2150; neighbours 1 P at 1.52 Å, 1 V at 1.95 Å
O ×1 at 0.5324 0.8735 0.2188; neighbours 1 P at 1.53 Å, 1 V at 1.97 Å, 1 Li at 2.02 Å
O ×1 at 0.6295 0.2924 0.4114; neighbours 1 P at 1.55 Å, 1 Cr at 1.98 Å, 2 Li at 2.08–2.18 Å
O ×1 at 0.2671 0.5082 0.4310; neighbours 1 P at 1.53 Å, 1 Cr at 1.92 Å, 1 Li at 2.11 Å
O ×1 at 0.1284 0.7916 0.4484; neighbours 1 P at 1.54 Å, 1 Cr at 1.96 Å, 1 Li at 2.01 Å
O ×1 at 0.3685 0.1507 0.5495; neighbours 1 P at 1.51 Å, 1 Cr at 1.94 Å
O ×1 at 0.6310 0.8480 0.4507; neighbours 1 P at 1.52 Å, 1 Cr at 1.95 Å
O ×1 at 0.8715 0.2085 0.5507; neighbours 1 P at 1.53 Å, 1 Cr at 1.96 Å, 1 Li at 2.01 Å
O ×1 at 0.7294 0.4900 0.5692; neighbours 1 P at 1.54 Å, 1 V at 1.93 Å, 1 Li at 2.14 Å
O ×1 at 0.3663 0.7042 0.5881; neighbours 1 P at 1.56 Å, 1 V at 2.00 Å, 2 Li at 2.11–2.19 Å
O ×1 at 0.4613 0.1251 0.7815; neighbours 1 P at 1.53 Å, 1 Cr at 1.96 Å, 1 Li at 2.00 Å
O ×1 at 0.9648 0.1837 0.7846; neighbours 1 P at 1.51 Å, 1 Cr at 1.95 Å
O ×1 at 0.9696 0.6318 0.7442; neighbours 1 P at 1.55 Å, 1 V at 2.00 Å, 2 Li at 2.12–2.20 Å
O ×1 at 0.6047 0.8442 0.7633; neighbours 1 P at 1.54 Å, 1 V at 1.93 Å, 1 Li at 2.14 Å
O ×1 at 0.6995 0.0382 0.9214; neighbours 1 P at 1.55 Å, 1 V at 2.00 Å, 2 Li at 2.11–2.17 Å
O ×1 at 0.2080 0.5439 0.8839; neighbours 1 P at 1.53 Å, 1 Cr at 1.96 Å, 1 Li at 2.00 Å
O ×1 at 0.7048 0.4852 0.8809; neighbours 1 P at 1.51 Å, 1 Cr at 1.95 Å
O ×1 at 0.0659 0.8249 0.9024; neighbours 1 P at 1.54 Å, 1 V at 1.93 Å, 1 Li at 2.12 Å
F ×1 at 0.7087 0.7777 0.0436; neighbours 1 Li at 1.87 Å, 2 V at 1.97 Å
F ×1 at 0.0504 0.1153 0.3796; neighbours 1 Li at 1.91 Å, 2 Cr at 1.94 Å
F ×1 at 0.6164 0.5491 0.2912; neighbours 1 Li at 1.89 Å, 1 Cr at 1.92 Å, 1 V at 2.00 Å
F ×1 at 0.3771 0.4451 0.7130; neighbours 1 Li at 1.89 Å, 1 Cr at 1.93 Å, 1 V at 1.98 Å
F ×1 at 0.9563 0.8890 0.6192; neighbours 1 Li at 1.89 Å, 1 Cr at 1.92 Å, 1 V at 1.98 Å
F ×1 at 0.2905 0.2236 0.9532; neighbours 1 Li at 1.89 Å, 1 Cr at 1.93 Å, 1 V at 1.99 Å
Volume 168.9 Å³ per formula unit, formation energy -4204 kJ/mol